## Crystal structures (calculated, machine-learned potential, ±0.05 eV per atom)

### Cu3Zn
Space group R-3m (No. 166), 12 atoms in the conventional cell
Cell: a = 2.597 Å, c = 25.093 Å
Zn ×3; neighbours 6 Zn at 2.60 Å, 6 Cu at 2.61 Å
Cu ×6; neighbours 9 Cu at 2.54–2.60 Å, 3 Zn at 2.61 Å
Cu ×3; neighbours 12 Cu at 2.54–2.60 Å
Volume 48.9 Å³ per formula unit, formation energy -0.11 eV per formula unit

### CuZn
Space group Pm-3m (No. 221), 2 atoms in the conventional cell
Cell: a = 2.941 Å
Zn ×1; neighbours 8 Cu at 2.55 Å, 6 Zn at 2.94 Å
Cu ×1; neighbours 8 Zn at 2.55 Å, 6 Cu at 2.94 Å
Volume 25.5 Å³ per formula unit, formation energy -0.25 eV per formula unit

### CuZn3
Space group P4/mmm (No. 123), 4 atoms in the conventional cell
Cell: a = 3.034 Å, c = 5.890 Å
Zn ×2; neighbours 4 Cu at 2.55 Å, 9 Zn at 2.66–3.03 Å
Zn ×1; neighbours 12 Zn at 2.66–3.03 Å, 2 Cu at 2.95 Å
Cu ×1; neighbours 10 Zn at 2.55–2.95 Å, 4 Cu at 3.03 Å
Volume 54.2 Å³ per formula unit, formation energy -0.19 eV per formula unit

### Cu5Zn8
Space group I-43m (No. 217), 52 atoms in the conventional cell
Cell: a = 8.811 Å
Zn ×8; neighbours 6 Cu at 2.56–2.61 Å, 6 Zn at 2.63–2.74 Å
Zn ×24; neighbours 6 Cu at 2.51–2.81 Å, 5 Zn at 2.61–2.63 Å
Cu ×8; neighbours 9 Zn at 2.53–2.61 Å, 3 Cu at 2.69 Å
Cu ×12; neighbours 10 Zn at 2.51–2.81 Å, 3 Cu at 2.55–2.69 Å
Volume 171.0 Å³ per formula unit, formation energy -1.53 eV per formula unit

### ZrCu2Zn
Space group P4/mmm (No. 123), 4 atoms in the conventional cell
Cell: a = 3.013 Å, c = 6.558 Å
Zr ×1; neighbours 8 Cu at 2.84 Å, 8 Zr at 3.01–4.26 Å, 2 Zn at 3.28 Å
Zn ×1; neighbours 8 Cu at 2.55 Å, 4 Zn at 3.01 Å, 2 Zr at 3.28 Å
Cu ×2; neighbours 4 Zn at 2.55 Å, 5 Cu at 2.81–3.01 Å, 4 Zr at 2.84 Å
Volume 59.5 Å³ per formula unit, formation energy -0.40 eV per formula unit

### ZrCu2Zn20
Space group Fd-3m (No. 227), 184 atoms in the conventional cell
Cell: a = 13.907 Å
Zr ×8; neighbours 16 Zn at 3.01 Å
Zn ×96; neighbours 10 Zn at 2.52–2.94 Å, 1 Cu at 2.76 Å, 1 Zr at 3.01 Å
Zn ×48; neighbours 2 Cu at 2.46 Å, 10 Zn at 2.63–2.77 Å
Zn ×16; neighbours 12 Zn at 2.94 Å, 2 Zr at 3.01 Å
Cu ×16; neighbours 12 Zn at 2.46–2.76 Å
Volume 336.2 Å³ per formula unit, formation energy -2.84 eV per formula unit